EuX2 (Imma), X = Cu, Ag and Au (calculated, ±5 kJ/mol per atom)

| compound | a (Å) | b (Å) | c (Å) | volume per formula unit (Å³) | shortest distance from X (Å) | formation energy (kJ/mol) |
| --- | --- | --- | --- | --- | --- | --- |
| EuCu2 | 4.424 | 7.207 | 7.489 | 59.7 | 2.56 | -28 |
| EuAg2 | 4.770 | 7.481 | 8.164 | 72.8 | 2.77 | -77 |
| EuAu2 | 4.708 | 7.290 | 8.138 | 69.8 | 2.74 | -192 |